Relaxed crystal structures (calculated, from a machine-learned potential, ±0.05 eV/atom)

### K2InMo15Se19
Space group P2_1/m (No. 11), 74 atoms in the conventional cell
Cell: a = 9.738 Å, b = 19.579 Å, c = 9.779 Å, β = 119.55 °
K ×4 at 0.3361 0.3693 0.1746
In ×2 at 0.0342 0.2500 0.7066
Mo ×2 at 0.5154 0.2500 0.6745
Mo ×2 at 0.6624 0.2500 0.9932
Mo ×2 at 0.8349 0.2500 0.8441
Mo ×4 at 0.5066 0.3655 0.8213
Mo ×4 at 0.8139 0.3647 0.9978
Mo ×4 at 0.6819 0.3654 0.6880
Mo ×4 at 0.1692 0.4433 0.5164
Mo ×4 at 0.8472 0.4431 0.3336
Mo ×4 at 0.9850 0.4445 0.6441
Se ×2 at 0.3557 0.2500 0.8213
Se ×2 at 0.9656 0.2500 0.1471
Se ×2 at 0.6844 0.2500 0.5370
Se ×4 at 0.0032 0.3399 0.4864
Se ×4 at 0.2896 0.4502 0.8201
Se ×4 at 0.0349 0.4483 0.2148
Se ×4 at 0.6763 0.4496 0.4668
Se ×4 at 0.3805 0.3576 0.5168
Se ×4 at 0.6347 0.3585 0.1241
Se ×4 at 0.9884 0.3648 0.8674
Se ×4 at 0.3307 0.9680 0.1634
Volume 811.0 Å³ per formula unit, formation energy -0.667 eV/atom

### KMo6InTe6
Space group P-6 (No. 174), 14 atoms in the conventional cell
Cell: a = 9.433 Å, c = 4.577 Å
K ×1 at 0.0000 0.0000 0.0000
In ×1 at 0.6667 0.3333 0.5000
Te ×3 at 0.6385 0.0396 0.0000
Te ×3 at 0.0245 0.2966 0.5000
Mo ×3 at 0.5089 0.6971 0.0000
Mo ×3 at 0.1586 0.6362 0.5000
Volume 353.0 Å³ per formula unit, formation energy -0.411 eV/atom

### KInN
Space group P3m1 (No. 156), 3 atoms in the conventional cell
Cell: a = 3.533 Å, c = 6.032 Å
K ×1 at 0.3333 0.6667 0.9540
In ×1 at 0.6667 0.3333 0.4992
N ×1 at 0.0000 0.0000 0.6378
Volume 65.2 Å³ per formula unit, formation energy 0.195 eV/atom

### KInN
Space group P4/mmm (No. 123), 3 atoms in the conventional cell
Cell: a = 4.235 Å, c = 4.167 Å
K ×1 at 0.0000 0.0000 0.0000
In ×1 at 0.5000 0.5000 0.5000
N ×1 at 0.5000 0.5000 0.0000
Volume 74.7 Å³ per formula unit, formation energy 0.430 eV/atom